Crystal structures (calculated, from a machine-learned potential, ±3 kJ/mol per atom)

In3NbP2S4O24
Space group P1 (No. 1), 102 atoms in the conventional cell
Cell: a = 8.519 Å, b = 8.532 Å, c = 22.371 Å, α = 89.84 °, β = 89.89 °, γ = 60.15 °
Nb: neighbours 6 O at 1.84–2.07 Å
In: neighbours 6 O at 2.03–2.20 Å
P: neighbours 4 O at 1.48–1.63 Å
S: neighbours 4 O at 1.45–1.52 Å
O: neighbours 0 to 1 S at 1.45–1.52 Å, 0 to 1 In at 2.03–2.20 Å, 0 to 1 P at 1.48–1.63 Å, 0 to 1 Nb at 1.84–2.07 Å
Volume 470.1 Å³ per formula unit, formation energy -6484 kJ/mol

In3NbSiS5O24
Space group P1 (No. 1), 102 atoms in the conventional cell
Cell: a = 8.447 Å, b = 8.472 Å, c = 23.082 Å, α = 90.05 °, β = 90.08 °, γ = 119.74 °
Nb: neighbours 6 O at 1.76–2.13 Å
In: neighbours 6 O at 1.97–2.26 Å
Si: neighbours 4 O at 1.55–1.77 Å
S: neighbours 4 O at 1.44–1.53 Å
O: neighbours 0 to 1 Si at 1.55–1.77 Å, 0 to 1 In at 1.97–2.26 Å, 0 to 1 S at 1.44–1.53 Å, 0 to 1 Nb at 1.76–2.13 Å
Volume 478.1 Å³ per formula unit, formation energy -6162 kJ/mol

InNbSiS2O12
Space group Cc (No. 9), 204 atoms in the conventional cell
Cell: a = 15.064 Å, b = 8.669 Å, c = 22.370 Å, β = 90.16 °
Nb ×4 at 0.5107 0.4975 0.3529; neighbours 6 O at 1.81–2.17 Å
Nb ×4 at 0.6647 0.9805 0.0267; neighbours 6 O at 1.80–2.17 Å
Nb ×4 at 0.8346 0.5104 0.6923; neighbours 6 O at 1.86–2.07 Å
In ×4 at 0.5017 0.4914 0.6351; neighbours 6 O at 1.98–2.21 Å
In ×4 at 0.6677 1.0000 0.3142; neighbours 6 O at 1.96–2.25 Å
In ×4 at 0.8281 0.4893 0.9747; neighbours 6 O at 1.95–2.23 Å
Si ×4 at 0.6425 0.3520 0.7442; neighbours 4 O at 1.56–1.71 Å
Si ×4 at 0.6709 0.2923 0.4146; neighbours 4 O at 1.56–1.70 Å
Si ×4 at 0.9739 0.3570 0.0822; neighbours 4 O at 1.55–1.71 Å
S ×4 at 0.9907 0.2787 0.7510; neighbours 4 O at 1.44–1.50 Å
S ×4 at 0.8604 0.8589 0.7467; neighbours 4 O at 1.44–1.51 Å
S ×4 at 0.5270 0.8520 0.4199; neighbours 4 O at 1.44–1.50 Å
S ×4 at 0.8169 0.8793 0.4184; neighbours 4 O at 1.45–1.49 Å
S ×4 at 0.8286 0.7809 0.0817; neighbours 4 O at 1.43–1.50 Å
S ×4 at 0.6910 0.3394 0.0857; neighbours 4 O at 1.44–1.49 Å
O ×4 at 0.9873 0.1882 0.6972; neighbours 1 S at 1.44 Å, 1 In at 2.21 Å
O ×4 at 0.8929 0.8976 0.6879; neighbours 1 S at 1.44 Å, 1 In at 2.18 Å
O ×4 at 0.5941 0.3903 0.6844; neighbours 1 Si at 1.56 Å, 1 In at 1.98 Å
O ×4 at 0.9617 0.8158 0.3033; neighbours 1 S at 1.50 Å, 1 Nb at 2.06 Å
O ×4 at 0.5987 0.5375 0.3000; neighbours 1 Si at 1.71 Å, 1 Nb at 1.81 Å
O ×4 at 0.9294 0.1337 0.2929; neighbours 1 S at 1.46 Å, 1 Nb at 2.17 Å
O ×4 at 0.7003 0.1816 0.3633; neighbours 1 Si at 1.56 Å, 1 In at 1.98 Å
O ×4 at 0.5538 0.9568 0.3728; neighbours 1 S at 1.45 Å, 1 In at 2.20 Å
O ×4 at 0.7523 0.8539 0.3710; neighbours 1 S at 1.45 Å, 1 In at 2.20 Å
O ×4 at 0.6537 0.8139 0.9774; neighbours 1 Si at 1.70 Å, 1 Nb at 1.83 Å
O ×4 at 0.7750 0.0450 0.9701; neighbours 1 S at 1.47 Å, 1 Nb at 2.17 Å
O ×4 at 0.5855 0.1250 0.9733; neighbours 1 S at 1.50 Å, 1 Nb at 2.10 Å
O ×4 at 0.8209 0.7076 0.0245; neighbours 1 S at 1.43 Å, 1 In at 2.20 Å
O ×4 at 0.7168 0.4411 0.0377; neighbours 1 S at 1.44 Å, 1 In at 2.23 Å
O ×4 at 0.9221 0.4418 0.0318; neighbours 1 Si at 1.55 Å, 1 In at 1.95 Å
O ×4 at 0.8225 0.3284 0.6327; neighbours 1 S at 1.49 Å, 1 Nb at 2.07 Å
O ×4 at 0.9289 0.5880 0.6465; neighbours 1 Si at 1.66 Å, 1 Nb at 1.88 Å
O ×4 at 0.7435 0.6247 0.6405; neighbours 1 S at 1.49 Å, 1 Nb at 2.05 Å
O ×4 at 0.9094 0.1306 0.5862; neighbours 1 S at 1.44 Å, 1 In at 2.14 Å
O ×4 at 0.9876 0.8215 0.5753; neighbours 1 Si at 1.57 Å, 1 In at 2.00 Å
O ×4 at 0.5968 0.6507 0.5977; neighbours 1 S at 1.45 Å, 1 In at 2.16 Å
O ×4 at 0.5685 0.3637 0.4016; neighbours 1 Si at 1.69 Å, 1 Nb at 1.81 Å
O ×4 at 0.5417 0.6878 0.4014; neighbours 1 S at 1.50 Å, 1 Nb at 2.03 Å
O ×4 at 0.8895 0.9830 0.3977; neighbours 1 S at 1.49 Å, 1 Nb at 2.09 Å
O ×4 at 0.5769 0.1549 0.2615; neighbours 1 S at 1.44 Å, 1 In at 2.25 Å
O ×4 at 0.6376 0.8202 0.2648; neighbours 1 Si at 1.56 Å, 1 In at 1.96 Å
O ×4 at 0.7846 0.0458 0.2605; neighbours 1 S at 1.44 Å, 1 In at 2.17 Å
O ×4 at 0.7501 0.8864 0.0872; neighbours 1 S at 1.50 Å, 1 Nb at 2.03 Å
O ×4 at 0.7115 0.1777 0.0702; neighbours 1 S at 1.48 Å, 1 Nb at 2.09 Å
O ×4 at 0.5749 0.9457 0.0778; neighbours 1 Si at 1.71 Å, 1 Nb at 1.80 Å
O ×4 at 0.7311 0.5618 0.9230; neighbours 1 Si at 1.57 Å, 1 In at 1.96 Å
O ×4 at 0.8570 0.2670 0.9357; neighbours 1 S at 1.46 Å, 1 In at 2.16 Å
O ×4 at 0.9342 0.6314 0.9328; neighbours 1 S at 1.44 Å, 1 In at 2.23 Å
O ×4 at 0.9224 0.4028 0.7462; neighbours 1 S at 1.49 Å, 1 Nb at 2.02 Å
O ×4 at 0.8315 0.6917 0.7459; neighbours 1 S at 1.51 Å, 1 Nb at 1.98 Å
O ×4 at 0.7445 0.4199 0.7368; neighbours 1 Si at 1.65 Å, 1 Nb at 1.86 Å
Volume 243.4 Å³ per formula unit, formation energy -3394 kJ/mol

Sr2InNbO6
Space group P2_1/c (No. 14), 20 atoms in the conventional cell
Cell: a = 5.704 Å, b = 5.734 Å, c = 9.877 Å, β = 125.21 °
Sr ×4 at 0.7446 0.9701 0.7504; neighbours 12 O at 2.51–3.37 Å
Nb ×2 at 0.5000 0.5000 0.5000; neighbours 6 O at 1.98 Å
In ×2 at 0.0000 0.5000 0.0000; neighbours 6 O at 2.14 Å
O ×4 at 0.1914 0.4845 0.2601; neighbours 1 Nb at 1.98 Å, 1 In at 2.14 Å, 4 Sr at 2.51–3.22 Å
O ×4 at 0.7390 0.2061 0.9650; neighbours 1 Nb at 1.98 Å, 1 In at 2.14 Å, 4 Sr at 2.53–3.36 Å
O ×4 at 0.6676 0.7747 0.4630; neighbours 1 Nb at 1.98 Å, 1 In at 2.14 Å, 4 Sr at 2.53–3.37 Å
Volume 132.0 Å³ per formula unit, formation energy -2844 kJ/mol

Sr2InNbO6
Space group Fm-3m (No. 225), 40 atoms in the conventional cell
Cell: a = 8.127 Å
Sr ×8 at 0.7500 0.2500 0.7500; neighbours 12 O at 2.87 Å
Nb ×4 at 0.0000 0.5000 0.0000; neighbours 6 O at 1.96 Å
In ×4 at 0.0000 0.0000 0.0000; neighbours 6 O at 2.10 Å
O ×24 at 0.7587 0.0000 0.5000; neighbours 1 Nb at 1.96 Å, 1 In at 2.10 Å, 4 Sr at 2.87 Å
Volume 134.2 Å³ per formula unit, formation energy -2808 kJ/mol

SrInZrNbO6
Space group F-43m (No. 216), 40 atoms in the conventional cell
Cell: a = 8.152 Å
Sr ×4 at 0.2500 0.7500 0.7500; neighbours 12 O at 2.88 Å
Zr ×4 at 0.5000 0.5000 0.5000; neighbours 6 O at 2.09 Å
Nb ×4 at 0.5000 0.0000 0.5000; neighbours 6 O at 1.99 Å
In ×4 at 0.7500 0.2500 0.2500; neighbours 12 O at 2.88 Å
O ×24 at 0.5000 0.2435 0.5000; neighbours 1 Nb at 1.99 Å, 1 Zr at 2.09 Å, 2 Sr at 2.88 Å, 2 In at 2.88 Å
Volume 135.4 Å³ per formula unit, formation energy -2809 kJ/mol